## Crystal structure (computed, ±0.03 eV per atom)

### NaZrCPO7
Space group P2_1 (No. 4), 22 atoms in the conventional cell
Cell: a = 6.152 Å, b = 6.458 Å, c = 9.488 Å, β = 92.57 °
Na ×2; neighbours 4 O at 2.21–2.50 Å
Zr ×2; neighbours 6 O at 2.02–2.13 Å
P ×2; neighbours 4 O at 1.52 Å
C ×2; neighbours 3 O at 1.22–1.33 Å
O ×2; neighbours 1 C at 1.22 Å, 1 Na at 2.23 Å
O ×2; neighbours 1 C at 1.32 Å, 1 Zr at 2.13 Å, 1 Na at 2.22 Å
O ×2; neighbours 1 C at 1.33 Å, 1 Zr at 2.11 Å, 1 Na at 2.21 Å
O ×2; neighbours 1 P at 1.53 Å, 1 Zr at 2.02 Å
O ×2; neighbours 1 P at 1.53 Å, 1 Zr at 2.04 Å
O ×2; neighbours 1 P at 1.53 Å, 1 Zr at 2.13 Å, 1 Na at 2.50 Å
O ×2; neighbours 1 P at 1.52 Å, 1 Zr at 2.05 Å
Volume 188.3 Å³ per formula unit, formation energy -28.15 eV per formula unit